# Lowest-energy products of mixtures of solids, 0 K (calculated)

3 MnO2 + Re = Mn3O4 + ReO2   -65 ± 5 kcal/mol
Hg2I2 + BeI2: no products of lower energy found
PbF2 + AsF5 = PbAsF7   -25 ± 1.5 kcal/mol
RbI + Ho: no products of lower energy found
3 P2Se5 + 10 Pm = 6 P + 5 Pm2Se3   -1270 ± 30 kcal/mol
Ga2O3 + K2O = 2 KGaO2   -57 ± 3 kcal/mol
Er2Te3 + Sc2Te3: no products of lower energy found
5 TlF3 + 3 V = VF3 + Tl2VF6 + Tl3VF6   -460 ± 10 kcal/mol
FeS + 2 US3 = FeS2 + U2S5   -14 ± 5 kcal/mol
Dy2Se3 + 2 Pr = Dy + DySe + 2 PrSe   -43 ± 6 kcal/mol